Crystal structures (computed, ±0.03 eV/atom)

Bi3TaO7
Space group Cm (No. 8), 22 atoms in the conventional cell
Cell: a = 6.762 Å, b = 3.700 Å, c = 12.150 Å, β = 100.36 °
Ta ×2 at 0.5245 0.5000 0.4950; neighbours 8 O at 1.94–2.68 Å
Bi ×2 at 0.8187 0.0000 0.0025; neighbours 7 O at 2.18–2.86 Å
Bi ×2 at 0.5939 0.0000 0.2520; neighbours 7 O at 2.19–2.85 Å
Bi ×2 at 0.8937 0.5000 0.7427; neighbours 8 O at 2.36–2.57 Å
O ×2 at 0.9127 0.0000 0.3300; neighbours 1 Ta at 2.01 Å, 3 Bi at 2.19–2.50 Å
O ×2 at 0.8230 0.5000 0.5272; neighbours 3 Ta at 1.99–2.37 Å, 1 Bi at 2.57 Å
O ×2 at 0.6791 0.5000 0.1507; neighbours 6 Bi at 2.35–2.86 Å
O ×2 at 0.7501 0.0000 0.8199; neighbours 4 Bi at 2.18–2.42 Å
O ×2 at 0.6211 0.0000 0.4521; neighbours 3 Ta at 2.06–2.68 Å, 1 Bi at 2.40 Å
O ×2 at 0.5405 0.5000 0.6558; neighbours 1 Ta at 1.94 Å, 3 Bi at 2.43 Å
O ×2 at 0.9693 0.5000 0.9556; neighbours 4 Bi at 2.23–2.55 Å
Volume 149.5 Å³ per formula unit, formation energy -1.667 eV/atom

BiTaO5
Space group Pbca (No. 61), 56 atoms in the conventional cell
Cell: a = 5.405 Å, b = 15.391 Å, c = 9.559 Å
Ta ×8 at 0.0072 0.8856 0.8306; neighbours 6 O at 1.88–2.15 Å
Bi ×8 at 0.2023 0.3139 0.3705; neighbours 6 O at 2.03–2.17 Å
O ×8 at 0.7399 0.7975 0.7636; neighbours 2 Ta at 2.06–2.08 Å, 1 Bi at 2.16 Å
O ×8 at 0.1689 0.4181 0.5080; neighbours 1 Ta at 1.88 Å, 1 Bi at 2.08 Å
O ×8 at 0.5139 0.3683 0.2914; neighbours 2 Bi at 2.03 Å
O ×8 at 0.8051 0.9494 0.6995; neighbours 2 Ta at 1.91–1.93 Å
O ×8 at 0.0825 0.7159 0.4790; neighbours 1 Ta at 2.15 Å, 2 Bi at 2.16 Å
Volume 99.4 Å³ per formula unit, formation energy -1.755 eV/atom